Relaxed crystal structures (calculated, machine-learned potential, ±1.2 kcal/mol per atom)

### Ba3Ir2H12
Space group P-3m1 (No. 164), 17 atoms in the conventional cell
Cell: a = 5.426 Å, c = 8.762 Å
Ba ×1; neighbours 18 H at 2.94–3.51 Å
Ba ×2; neighbours 12 H at 2.72–2.92 Å
H ×6; neighbours 1 Ir at 1.69 Å, 4 Ba at 2.72–3.51 Å
H ×6; neighbours 1 Ir at 1.66 Å, 3 Ba at 2.73–2.94 Å
Ir ×2; neighbours 6 H at 1.66–1.69 Å
Volume 223.4 Å³ per formula unit, formation energy −234 kcal/mol

### SmCu2In
Space group Fm-3m (No. 225), 16 atoms in the conventional cell
Cell: a = 6.639 Å
Sm ×4; neighbours 8 Cu at 2.87 Å, 6 In at 3.32 Å, 12 Sm at 4.69 Å
In ×4; neighbours 8 Cu at 2.87 Å, 6 Sm at 3.32 Å
Cu ×8; neighbours 4 Sm at 2.87 Å, 4 In at 2.87 Å
Volume 73.1 Å³ per formula unit, formation energy −37 kcal/mol

### Li4Co2MnO7
Space group C2/m (No. 12), 56 atoms in the conventional cell
Cell: a = 28.469 Å, b = 2.804 Å, c = 5.717 Å, β = 96.83 °
Li ×4; neighbours 6 O at 1.91–2.22 Å
Li ×4; neighbours 6 O at 1.89–2.46 Å
Li ×2; neighbours 6 O at 1.99–2.18 Å
Li ×4; neighbours 6 O at 2.05–2.11 Å
Li ×2; neighbours 6 O at 2.03–2.05 Å
Mn ×4; neighbours 6 O at 1.85–1.97 Å, 2 Mn at 2.80 Å
Co ×4; neighbours 6 O at 1.81–2.06 Å
Co ×4; neighbours 6 O at 1.91–1.92 Å
O ×4; neighbours 1 Co at 1.92 Å, 2 Mn at 1.93 Å, 3 Li at 2.08–2.46 Å
O ×4; neighbours 1 Mn at 1.85 Å, 2 Co at 1.97 Å, 3 Li at 2.18–2.21 Å
O ×4; neighbours 1 Co at 1.81 Å, 5 Li at 1.89–2.03 Å
O ×4; neighbours 3 Co at 1.91 Å, 3 Li at 2.08–2.22 Å
O ×4; neighbours 2 Co at 1.92 Å, 1 Mn at 1.97 Å, 3 Li at 2.06–2.11 Å
O ×4; neighbours 2 Mn at 1.91 Å, 3 Li at 2.05–2.11 Å, 1 Co at 2.06 Å
O ×4; neighbours 2 Co at 1.89 Å, 4 Li at 1.91–2.05 Å
Volume 113.3 Å³ per formula unit, formation energy −598 kcal/mol

### AlWN3
Space group P-1 (No. 2), 20 atoms in the conventional cell
Cell: a = 5.428 Å, b = 5.922 Å, c = 10.264 Å, α = 79.51 °, β = 78.47 °, γ = 89.34 °
Al ×2; neighbours 4 N at 1.86–1.92 Å
Al ×2; neighbours 4 N at 1.78–2.01 Å
W ×2; neighbours 5 N at 1.78–2.56 Å, 1 W at 2.74 Å
W ×2; neighbours 4 N at 1.84–1.89 Å
N ×2; neighbours 2 W at 1.87–2.05 Å, 1 Al at 1.89 Å
N ×2; neighbours 2 W at 1.85–1.90 Å
N ×2; neighbours 1 W at 1.78 Å, 1 Al at 1.78 Å
N ×2; neighbours 1 W at 1.84 Å, 2 Al at 1.87–1.89 Å
N ×2; neighbours 2 W at 1.89–2.56 Å, 2 Al at 1.92 Å
N ×2; neighbours 1 W at 1.84 Å, 2 Al at 1.86–2.01 Å
Volume 79.4 Å³ per formula unit, formation energy −38 kcal/mol